Crystal structures (computed, ±1.2 kcal/mol per atom)

### Cu2Ti4O
Space group Fd-3m (No. 227), 112 atoms in the conventional cell, origin choice 2
Cell: a = 11.403 Å
Ti ×48 at 0.8750 0.1946 0.3750; neighbours 2 O at 2.11 Å, 4 Cu at 2.69–3.01 Å, 6 Ti at 2.91–3.00 Å
Ti ×16 at 0.0000 0.7500 0.2500; neighbours 6 Cu at 2.47 Å, 6 Ti at 3.00 Å
Cu ×32 at 0.9583 0.7917 0.4583; neighbours 9 Ti at 2.47–3.01 Å, 3 Cu at 2.69 Å
O ×16 at 0.7500 0.7500 0.0000; neighbours 6 Ti at 2.11 Å
Volume 92.7 Å³ per formula unit, formation energy -148 kcal/mol

### Mg6MnBO8
Space group Cm (No. 8), 32 atoms in the conventional cell
Cell: a = 5.952 Å, b = 5.969 Å, c = 8.508 Å, β = 91.14 °
Mg ×2 at 0.4965 0.0000 0.9977; neighbours 6 O at 2.11–2.19 Å
Mg ×2 at 0.4933 0.0000 0.5000; neighbours 6 O at 2.08–2.21 Å
Mg ×4 at 0.2536 0.7478 0.2585; neighbours 6 O at 2.11–2.30 Å
Mg ×4 at 0.7399 0.2548 0.7444; neighbours 6 O at 2.08–2.13 Å
Mn ×2 at 0.9953 0.0000 0.0006; neighbours 6 O at 2.03–2.35 Å
B ×2 at 0.9380 0.0000 0.5430; neighbours 3 O at 1.46–1.57 Å
O ×2 at 0.0064 0.0000 0.2388; neighbours 1 Mn at 2.03 Å, 4 Mg at 2.11 Å
O ×2 at 0.9884 0.0000 0.7249; neighbours 1 B at 1.57 Å, 4 Mg at 2.10–2.13 Å, 1 Mn at 2.35 Å
O ×2 at 0.5009 0.0000 0.2546; neighbours 6 Mg at 2.09–2.19 Å
O ×2 at 0.4927 0.0000 0.7441; neighbours 6 Mg at 2.08–2.16 Å
O ×4 at 0.7458 0.2508 0.9883; neighbours 4 Mg at 2.08–2.30 Å, 2 Mn at 2.11 Å
O ×4 at 0.3048 0.7000 0.5070; neighbours 1 B at 1.46 Å, 4 Mg at 2.09–2.21 Å
Volume 151.1 Å³ per formula unit, formation energy -988 kcal/mol

### NaCa9CoP7O28
Space group R3c (No. 161), 276 atoms in the conventional cell
Cell: a = 10.299 Å, c = 36.874 Å
Na ×6 at 0.6667 0.3333 0.6438; neighbours 6 O at 2.41–2.80 Å
Ca ×18 at 0.8592 0.7286 0.5656; neighbours 8 O at 2.31–2.84 Å
Ca ×18 at 0.7168 0.8748 0.4337; neighbours 8 O at 2.35–2.70 Å
Ca ×18 at 0.5207 0.4557 0.5065; neighbours 9 O at 2.37–3.02 Å
Co ×6 at 0.3333 0.6667 0.6637; neighbours 6 O at 2.09 Å
P ×18 at 0.8500 0.1943 0.4670; neighbours 4 O at 1.53–1.54 Å
P ×18 at 0.1590 0.8038 0.5299; neighbours 4 O at 1.53–1.56 Å
P ×6 at 0.6667 0.3333 0.5651; neighbours 4 O at 1.53 Å
O ×18 at 0.3775 0.1800 0.5075; neighbours 1 P at 1.53 Å, 3 Ca at 2.35–2.53 Å
O ×18 at 0.3963 0.0408 0.4549; neighbours 1 P at 1.53 Å, 3 Ca at 2.37–2.62 Å
O ×18 at 0.9863 0.7593 0.3773; neighbours 1 P at 1.53 Å, 3 Ca at 2.42–2.84 Å
O ×18 at 0.2566 0.4921 0.6261; neighbours 1 P at 1.54 Å, 1 Co at 2.09 Å, 2 Ca at 2.40 Å
O ×18 at 0.7219 0.7236 0.3863; neighbours 1 P at 1.54 Å, 3 Ca at 2.36–2.46 Å
O ×18 at 0.8182 0.9119 0.5327; neighbours 1 P at 1.56 Å, 1 Co at 2.09 Å, 2 Ca at 2.45 Å
O ×18 at 0.4879 0.0755 0.6580; neighbours 1 P at 1.54 Å, 1 Na at 2.41 Å, 2 Ca at 2.43–2.60 Å
O ×18 at 0.4756 0.8063 0.4123; neighbours 1 P at 1.54 Å, 3 Ca at 2.35–3.02 Å, 1 Na at 2.80 Å
O ×18 at 0.0330 0.2434 0.6139; neighbours 1 P at 1.53 Å, 3 Ca at 2.31–2.70 Å
O ×6 at 0.6667 0.3333 0.5237; neighbours 1 P at 1.53 Å, 3 Ca at 2.48 Å
Volume 564.5 Å³ per formula unit, formation energy -3328 kcal/mol

### DyAgSn
Space group C2/m (No. 12), 12 atoms in the conventional cell
Cell: a = 9.568 Å, b = 3.963 Å, c = 7.596 Å, β = 90.68 °
Dy ×4 at 0.5600 0.5000 0.2304; neighbours 5 Ag at 3.09 Å, 5 Sn at 3.22–3.27 Å, 4 Dy at 3.67–4.27 Å
Ag ×4 at 0.8513 0.5000 0.0590; neighbours 3 Ag at 2.91–2.99 Å, 1 Sn at 2.93 Å, 5 Dy at 3.09 Å
Sn ×4 at 0.6475 0.0000 0.5554; neighbours 3 Sn at 2.92–2.94 Å, 1 Ag at 2.93 Å, 5 Dy at 3.22–3.27 Å
Volume 72.0 Å³ per formula unit, formation energy -26 kcal/mol

### CaTi3O7
Space group Pnma (No. 62), 44 atoms in the conventional cell
Cell: a = 10.161 Å, b = 10.553 Å, c = 5.367 Å
Ca ×4 at 0.0819 0.2500 0.8023; neighbours 7 O at 2.29–2.51 Å
Ti ×8 at 0.6854 0.9803 0.2199; neighbours 5 O at 1.66–2.02 Å
Ti ×4 at 0.7952 0.2500 0.2110; neighbours 5 O at 1.67–1.99 Å
O ×8 at 0.2662 0.8791 0.5444; neighbours 3 Ti at 1.96–2.01 Å, 1 Ca at 2.43 Å
O ×8 at 0.2724 0.8787 0.0229; neighbours 3 Ti at 1.96–2.02 Å, 1 Ca at 2.51 Å
O ×4 at 0.4596 0.2500 0.3081; neighbours 1 Ti at 1.67 Å, 1 Ca at 2.43 Å
O ×8 at 0.0285 0.5635 0.2615; neighbours 1 Ti at 1.66 Å, 1 Ca at 2.29 Å
Volume 143.9 Å³ per formula unit, formation energy -833 kcal/mol

### NdRu3Si2
Space group P6/mmm (No. 191), 6 atoms in the conventional cell
Cell: a = 5.580 Å, c = 3.594 Å
Nd ×1 at 0.0000 0.0000 0.0000; neighbours 6 Si at 3.22 Å, 12 Ru at 3.32 Å, 2 Nd at 3.59 Å
Si ×2 at 0.6667 0.3333 0.0000; neighbours 6 Ru at 2.41 Å, 3 Nd at 3.22 Å
Ru ×3 at 0.5000 0.5000 0.5000; neighbours 4 Si at 2.41 Å, 6 Ru at 2.79–3.59 Å, 4 Nd at 3.32 Å
Volume 96.9 Å³ per formula unit, formation energy -86 kcal/mol

### NaCaAlOF6
Space group P2_1/c (No. 14), 40 atoms in the conventional cell
Cell: a = 5.499 Å, b = 5.617 Å, c = 16.216 Å, β = 92.62 °
Na ×4 at 0.2413 0.6863 0.7517; neighbours 8 F at 2.31–2.66 Å
Ca ×4 at 0.2385 0.2412 0.6106; neighbours 6 F at 2.18–2.41 Å, 2 O at 2.61–2.65 Å
Al ×4 at 0.7270 0.7235 0.6367; neighbours 6 F at 1.78–1.84 Å
O ×4 at 0.9167 0.0693 0.5030; neighbours 1 O at 1.21 Å, 2 Ca at 2.61–2.65 Å
F ×4 at 0.5616 0.0015 0.6255; neighbours 1 Al at 1.81 Å, 1 Ca at 2.23 Å, 1 Na at 2.45 Å
F ×4 at 0.0020 0.9058 0.6527; neighbours 1 Al at 1.84 Å, 2 Na at 2.37–2.62 Å, 1 Ca at 2.41 Å
F ×4 at 0.4463 0.5641 0.6380; neighbours 1 Al at 1.79 Å, 1 Ca at 2.18 Å, 1 Na at 2.31 Å
F ×4 at 0.9126 0.4583 0.6557; neighbours 1 Al at 1.82 Å, 1 Ca at 2.31 Å, 2 Na at 2.33–2.66 Å
F ×4 at 0.3022 0.2486 0.7512; neighbours 1 Al at 1.84 Å, 1 Ca at 2.29 Å, 2 Na at 2.48–2.54 Å
F ×4 at 0.7343 0.6732 0.5287; neighbours 1 Al at 1.78 Å, 1 Ca at 2.32 Å
Volume 125.1 Å³ per formula unit, formation energy -785 kcal/mol

### MoW3Se6S2
Space group P3m1 (No. 156), 12 atoms in the conventional cell
Cell: a = 3.244 Å, c = 34.716 Å
Mo ×1 at 0.6667 0.3333 0.4679; neighbours 6 Se at 2.51 Å
W ×1 at 0.6667 0.3333 0.0988; neighbours 6 S at 2.42 Å
W ×1 at 0.0000 0.0000 0.2809; neighbours 6 Se at 2.52 Å
W ×1 at 0.0000 0.0000 0.6553; neighbours 6 Se at 2.52 Å
Se ×1 at 0.6667 0.3333 0.3294; neighbours 3 W at 2.52 Å
Se ×1 at 0.6667 0.3333 0.7038; neighbours 3 W at 2.52 Å
Se ×1 at 0.0000 0.0000 0.4197; neighbours 3 Mo at 2.51 Å
Se ×1 at 0.0000 0.0000 0.5162; neighbours 3 Mo at 2.51 Å
Se ×1 at 0.6667 0.3333 0.2324; neighbours 3 W at 2.52 Å
Se ×1 at 0.6667 0.3333 0.6068; neighbours 3 W at 2.52 Å
S ×1 at 0.0000 0.0000 0.0545; neighbours 3 W at 2.42 Å
S ×1 at 0.0000 0.0000 0.1431; neighbours 3 W at 2.42 Å
Volume 316.4 Å³ per formula unit, formation energy -195 kcal/mol

* * *

Crystal structure (±0.7 kcal/mol per atom)

### CaV4O10
Space group Amm2 (No. 38), 30 atoms in the conventional cell
Cell: a = 11.171 Å, b = 3.652 Å, c = 10.911 Å
Ca ×2 at 0.5000 0.5000 0.3959; neighbours 6 O at 2.22–2.46 Å
V ×4 at 0.3445 0.0000 0.2009; neighbours 5 O at 1.63–1.96 Å
V ×4 at 0.1479 0.5000 0.2926; neighbours 5 O at 1.57–1.99 Å
O ×2 at 0.0000 0.5000 0.2303; neighbours 2 V at 1.79 Å
O ×2 at 0.5000 0.0000 0.2806; neighbours 2 V at 1.94 Å, 2 Ca at 2.22 Å
O ×4 at 0.8226 0.0000 0.2502; neighbours 3 V at 1.91–1.94 Å
O ×4 at 0.6768 0.5000 0.2616; neighbours 3 V at 1.96–1.99 Å, 1 Ca at 2.46 Å
O ×4 at 0.3645 0.0000 0.0534; neighbours 1 V at 1.63 Å, 1 Ca at 2.29 Å
O ×4 at 0.1309 0.5000 0.4357; neighbours 1 V at 1.57 Å
Volume 222.6 Å³ per formula unit, formation energy -879 kcal/mol